Relaxed crystal structures (computed, machine-learned potential, ±0.05 eV/atom)

Zr5GeSb3
Space group P6_3/mcm (No. 193), 18 atoms in the conventional cell
Cell: a = 8.587 Å, c = 5.825 Å
Zr ×4; neighbours 8 Zr at 2.91–3.51 Å, 6 Sb at 3.02 Å
Zr ×6; neighbours 2 Ge at 2.71 Å, 5 Sb at 2.93–3.11 Å, 10 Zr at 3.51–3.95 Å
Ge ×2; neighbours 6 Zr at 2.71 Å
Sb ×6; neighbours 9 Zr at 2.93–3.11 Å
Volume 186.0 Å³ per formula unit, formation energy -0.945 eV/atom
Same arrangement of atoms: Cr5BSi3, Nb5BSi3, Zr5Sb3As, Cr5Si3C

---

Co3Cu3Te2O12
Space group I2_13 (No. 199), 80 atoms in the conventional cell
Cell: a = 9.537 Å
Co ×12; neighbours 6 O at 2.04–2.24 Å
Cu ×12; neighbours 6 O at 1.92–2.32 Å
Te ×8; neighbours 6 O at 1.91–1.94 Å
O ×24; neighbours 1 Te at 1.94 Å, 2 Co at 2.04–2.24 Å, 1 Cu at 2.06 Å
O ×24; neighbours 1 Te at 1.91 Å, 2 Cu at 1.92–2.32 Å, 1 Co at 2.05 Å
Volume 216.8 Å³ per formula unit, formation energy -1.129 eV/atom
Same arrangement of atoms: Zn3Cu3Te2O12

---

HoB2C2
Space group P4/mbm (No. 127), 10 atoms in the conventional cell
Cell: a = 5.322 Å, c = 3.496 Å
Ho ×2; neighbours 8 C at 2.65 Å, 8 B at 2.71 Å, 6 Ho at 3.50–3.76 Å
B ×4; neighbours 3 C at 1.51–1.60 Å, 4 Ho at 2.71 Å
C ×4; neighbours 3 B at 1.51–1.60 Å, 4 Ho at 2.65 Å
Volume 49.5 Å³ per formula unit, formation energy -0.545 eV/atom
Same arrangement of atoms: ErB2C2, TmB2C2, GdB2C2, NdB2C2

---

MgHf3
Space group P6_3/mmc (No. 194), 8 atoms in the conventional cell
Cell: a = 6.270 Å, c = 5.089 Å
Hf ×6; neighbours 8 Hf at 3.10–3.17 Å, 4 Mg at 3.11–3.13 Å
Mg ×2; neighbours 12 Hf at 3.11–3.13 Å
Volume 86.6 Å³ per formula unit, formation energy 0.107 eV/atom
Same arrangement of atoms: Fe3Ge, Ru3In, Co3Si, Ni3Sn